Relaxed crystal structures (calculated, ±0.03 eV/atom)

### SrCaMnTiO6
Space group P4mm (No. 99), 10 atoms in the conventional cell
Cell: a = 3.814 Å, c = 7.632 Å
Sr ×1 at 0.0000 0.0000 0.2506; neighbours 12 O at 2.70–2.76 Å
Ca ×1 at 0.0000 0.0000 0.7351; neighbours 12 O at 2.56–2.78 Å
Ti ×1 at 0.5000 0.5000 0.9891; neighbours 6 O at 1.85–2.06 Å
Mn ×1 at 0.5000 0.5000 0.4978; neighbours 6 O at 1.82–1.91 Å
O ×1 at 0.5000 0.5000 0.2588; neighbours 1 Mn at 1.82 Å, 1 Ti at 2.06 Å, 4 Sr at 2.70 Å
O ×1 at 0.5000 0.5000 0.7464; neighbours 1 Ti at 1.85 Å, 1 Mn at 1.90 Å, 4 Ca at 2.70 Å
O ×2 at 0.0000 0.5000 0.9996; neighbours 2 Ti at 1.91 Å, 2 Sr at 2.70 Å, 2 Ca at 2.78 Å
O ×2 at 0.0000 0.5000 0.5115; neighbours 2 Mn at 1.91 Å, 2 Ca at 2.56 Å, 2 Sr at 2.76 Å
Volume 111.0 Å³ per formula unit, formation energy -2.974 eV/atom

### Sr7CaMn5Ti3O24
Space group Cm (No. 8), 80 atoms in the conventional cell
Cell: a = 10.840 Å, b = 10.803 Å, c = 7.612 Å, β = 90.02 °
Sr ×4 at 0.5003 0.7485 0.2465; neighbours 12 O at 2.58–2.84 Å
Sr ×4 at 0.5002 0.7483 0.7534; neighbours 12 O at 2.56–2.86 Å
Sr ×2 at 0.7525 0.0000 0.7529; neighbours 12 O at 2.57–2.81 Å
Sr ×2 at 0.2493 0.0000 0.2454; neighbours 12 O at 2.55–2.92 Å
Sr ×2 at 0.2491 0.0000 0.7520; neighbours 12 O at 2.58–2.89 Å
Ca ×2 at 0.7524 0.0000 0.2404; neighbours 12 O at 2.47–2.90 Å
Ti ×4 at 0.7515 0.7517 0.4972; neighbours 6 O at 1.91–1.97 Å
Ti ×2 at 0.5010 0.0000 0.4967; neighbours 6 O at 1.91–1.98 Å
Mn ×2 at 0.0022 0.0000 1.0000; neighbours 6 O at 1.88–1.95 Å
Mn ×2 at 0.0005 0.0000 0.4979; neighbours 6 O at 1.88–1.94 Å
Mn ×4 at 0.2525 0.2509 0.9990; neighbours 6 O at 1.87–1.96 Å
Mn ×2 at 0.5031 0.0000 0.0000; neighbours 6 O at 1.86–1.95 Å
O ×4 at 0.8723 0.1241 0.9898; neighbours 2 Mn at 1.87–1.95 Å, 3 Sr at 2.60–2.75 Å, 1 Ca at 2.67 Å
O ×4 at 0.8766 0.1231 0.5108; neighbours 1 Mn at 1.89 Å, 1 Ti at 1.92 Å, 3 Sr at 2.64–2.77 Å, 1 Ca at 2.80 Å
O ×4 at 0.6262 0.8772 0.0233; neighbours 2 Mn at 1.89–1.94 Å, 1 Ca at 2.52 Å, 3 Sr at 2.59–2.83 Å
O ×4 at 0.6265 0.8759 0.4836; neighbours 2 Ti at 1.91 Å, 3 Sr at 2.65–2.83 Å, 1 Ca at 2.66 Å
O ×4 at 0.6225 0.3753 0.0140; neighbours 2 Mn at 1.88–1.96 Å, 4 Sr at 2.58–2.77 Å
O ×4 at 0.6226 0.3770 0.4881; neighbours 1 Mn at 1.88 Å, 1 Ti at 1.97 Å, 4 Sr at 2.64–2.77 Å
O ×4 at 0.3741 0.1258 0.9841; neighbours 2 Mn at 1.89–1.95 Å, 4 Sr at 2.61–2.78 Å
O ×4 at 0.3754 0.1256 0.5145; neighbours 2 Ti at 1.92 Å, 4 Sr at 2.64–2.81 Å
O ×2 at 0.9800 0.0000 0.2501; neighbours 2 Mn at 1.90–1.92 Å, 1 Ca at 2.47 Å, 3 Sr at 2.69–2.92 Å
O ×2 at 0.0109 0.0000 0.7523; neighbours 2 Mn at 1.89–1.94 Å, 4 Sr at 2.58–2.80 Å
O ×4 at 0.2624 0.2488 0.2457; neighbours 1 Mn at 1.88 Å, 1 Ti at 1.92 Å, 3 Sr at 2.58–2.84 Å, 1 Ca at 2.72 Å
O ×4 at 0.7368 0.7525 0.7550; neighbours 1 Mn at 1.87 Å, 1 Ti at 1.97 Å, 4 Sr at 2.56–2.86 Å
O ×2 at 0.4845 0.0000 0.2462; neighbours 1 Mn at 1.89 Å, 1 Ti at 1.91 Å, 3 Sr at 2.55–2.72 Å, 1 Ca at 2.90 Å
O ×2 at 0.5156 0.0000 0.7561; neighbours 1 Mn at 1.86 Å, 1 Ti at 1.98 Å, 4 Sr at 2.57–2.89 Å
Volume 445.7 Å³ per formula unit, formation energy -2.881 eV/atom

### SrCa3Mn3TiO10
Space group P1 (No. 1), 144 atoms in the conventional cell
Cell: a = 10.772 Å, b = 11.026 Å, c = 17.106 Å, α = 108.65 °, β = 108.30 °, γ = 90.27 °
Sr: neighbours 9 O at 2.32–3.18 Å
Ca: neighbours 8 to 9 O at 2.18–3.14 Å
Ti: neighbours 6 O at 1.84–2.13 Å
Mn: neighbours 4 to 6 O at 1.81–2.17 Å
O: neighbours 0 to 2 Mn at 1.81–2.17 Å, 0 to 4 Ca at 2.18–3.14 Å, 0 to 3 Sr at 2.32–3.18 Å, 0 to 2 Ti at 1.84–2.13 Å
Volume 226.9 Å³ per formula unit, formation energy -2.814 eV/atom

### Sr5Ca3Mn5Ti3O24
Space group P1 (No. 1), 40 atoms in the conventional cell
Cell: a = 7.594 Å, b = 7.598 Å, c = 7.616 Å, α = 89.94 °, β = 89.99 °, γ = 89.98 °
Sr ×1 at 0.7524 0.2470 0.2516; neighbours 12 O at 2.51–3.03 Å
Sr ×1 at 0.7514 0.7542 0.2376; neighbours 12 O at 2.55–3.08 Å
Sr ×1 at 0.2493 0.2462 0.2594; neighbours 12 O at 2.50–3.03 Å
Sr ×1 at 0.2476 0.7556 0.2486; neighbours 12 O at 2.48–2.92 Å
Sr ×1 at 0.2485 0.2462 0.7577; neighbours 12 O at 2.54–2.96 Å
Ca ×1 at 0.7529 0.2476 0.7523; neighbours 12 O at 2.39–2.99 Å
Ca ×1 at 0.7480 0.7573 0.7396; neighbours 12 O at 2.41–2.95 Å
Ca ×1 at 0.2457 0.7547 0.7522; neighbours 12 O at 2.41–2.95 Å
Ti ×1 at 0.9990 0.5037 0.5040; neighbours 6 O at 1.91–1.97 Å
Ti ×1 at 0.4988 0.5034 0.9970; neighbours 6 O at 1.90–1.99 Å
Ti ×1 at 0.5007 0.5040 0.5022; neighbours 6 O at 1.91–1.98 Å
Mn ×1 at 0.9986 0.0000 0.9960; neighbours 6 O at 1.88–1.94 Å
Mn ×1 at 0.9999 0.5027 0.9977; neighbours 6 O at 1.87–1.96 Å
Mn ×1 at 0.9983 0.0004 0.5029; neighbours 6 O at 1.86–1.93 Å
Mn ×1 at 0.4997 0.0004 0.9962; neighbours 6 O at 1.88–1.94 Å
Mn ×1 at 0.5003 0.0004 0.5026; neighbours 6 O at 1.86–1.93 Å
O ×1 at 0.7514 0.9692 0.9740; neighbours 2 Mn at 1.90–1.93 Å, 2 Ca at 2.41–2.70 Å, 2 Sr at 2.59–2.99 Å
O ×1 at 0.7546 0.5275 0.9690; neighbours 1 Mn at 1.89 Å, 1 Ti at 1.96 Å, 2 Ca at 2.47–2.69 Å, 2 Sr at 2.68–3.03 Å
O ×1 at 0.7503 0.0241 0.5303; neighbours 2 Mn at 1.90–1.92 Å, 2 Ca at 2.40–2.58 Å, 2 Sr at 2.71–3.03 Å
O ×1 at 0.7500 0.4780 0.5332; neighbours 2 Ti at 1.91 Å, 2 Ca at 2.42–2.64 Å, 2 Sr at 2.77–3.08 Å
O ×1 at 0.2504 0.0264 0.0154; neighbours 2 Mn at 1.91–1.93 Å, 3 Sr at 2.50–2.72 Å, 1 Ca at 2.88 Å
O ×1 at 0.2467 0.4748 0.0215; neighbours 1 Mn at 1.90 Å, 1 Ti at 1.94 Å, 3 Sr at 2.51–2.75 Å, 1 Ca at 2.95 Å
O ×1 at 0.2500 0.9748 0.4900; neighbours 2 Mn at 1.91 Å, 3 Sr at 2.48–2.90 Å, 1 Ca at 2.60 Å
O ×1 at 0.2494 0.5186 0.4800; neighbours 2 Ti at 1.91 Å, 3 Sr at 2.52–2.96 Å, 1 Ca at 2.74 Å
O ×1 at 0.9840 0.0066 0.2498; neighbours 2 Mn at 1.93 Å, 4 Sr at 2.54–2.76 Å
O ×1 at 0.9775 0.4941 0.2459; neighbours 1 Mn at 1.90 Å, 1 Ti at 1.97 Å, 4 Sr at 2.54–2.86 Å
O ×1 at 0.0219 0.9820 0.7505; neighbours 2 Mn at 1.88–1.90 Å, 3 Ca at 2.42–2.87 Å, 1 Sr at 2.64 Å
O ×1 at 0.0286 0.5126 0.7537; neighbours 1 Mn at 1.87 Å, 1 Ti at 1.92 Å, 3 Ca at 2.47–2.91 Å, 1 Sr at 2.62 Å
O ×1 at 0.5167 0.0159 0.2504; neighbours 2 Mn at 1.93–1.94 Å, 4 Sr at 2.51–2.84 Å
O ×1 at 0.5220 0.4857 0.2493; neighbours 2 Ti at 1.93 Å, 4 Sr at 2.52–2.92 Å
O ×1 at 0.4796 0.9694 0.7508; neighbours 2 Mn at 1.89–1.91 Å, 3 Ca at 2.41–2.96 Å, 1 Sr at 2.74 Å
O ×1 at 0.4714 0.5227 0.7503; neighbours 2 Ti at 1.90 Å, 3 Ca at 2.46–2.99 Å, 1 Sr at 2.70 Å
O ×1 at 0.9686 0.2478 0.9814; neighbours 2 Mn at 1.90–1.96 Å, 1 Ca at 2.39 Å, 3 Sr at 2.63–3.01 Å
O ×1 at 0.0307 0.7500 0.0051; neighbours 2 Mn at 1.89–1.92 Å, 2 Sr at 2.48–2.76 Å, 2 Ca at 2.52–2.95 Å
O ×1 at 0.0170 0.2448 0.5104; neighbours 1 Mn at 1.86 Å, 1 Ti at 1.97 Å, 3 Sr at 2.58–2.81 Å, 1 Ca at 2.72 Å
O ×1 at 0.9737 0.7540 0.4962; neighbours 1 Mn at 1.88 Å, 1 Ti at 1.91 Å, 2 Ca at 2.53–2.84 Å, 2 Sr at 2.59–2.81 Å
O ×1 at 0.5279 0.2448 0.9745; neighbours 1 Mn at 1.88 Å, 1 Ti at 1.99 Å, 1 Ca at 2.40 Å, 3 Sr at 2.69–3.03 Å
O ×1 at 0.4776 0.7542 0.0153; neighbours 1 Mn at 1.88 Å, 1 Ti at 1.92 Å, 2 Sr at 2.49–2.68 Å, 2 Ca at 2.67–2.94 Å
O ×1 at 0.4822 0.2443 0.5192; neighbours 1 Mn at 1.86 Å, 1 Ti at 1.98 Å, 3 Sr at 2.54–2.89 Å, 1 Ca at 2.72 Å
O ×1 at 0.5267 0.7539 0.4863; neighbours 1 Mn at 1.89 Å, 1 Ti at 1.91 Å, 2 Sr at 2.55–2.79 Å, 2 Ca at 2.56–2.94 Å
Volume 439.4 Å³ per formula unit, formation energy -2.874 eV/atom